## Y2Z2O7 in Fd-3m (No. 227): Z = Ti, V, Mn and Ni (computed, from a machine-learned potential, ±0.03 eV/atom)

| compound | a (Å) | volume per formula unit (Å³) | Z–O distance (Å) | formation energy from the elements (eV/atom) |
| --- | --- | --- | --- | --- |
| Y2Ti2O7 | 10.053 | 127.0 | 1.95 | -3.684 |
| Y2V2O7 | 9.961 | 123.5 | 1.93 | -3.233 |
| Y2Mn2O7 | 9.877 | 120.4 | 1.91 | -2.914 |
| Y2Ni2O7 | 9.796 | 117.5 | 1.90 | -2.285 |

---

## NiZ2 in R-3m (No. 166): Z = Cl, Br and I (±0.7 kcal/mol per atom)

compound	a (Å)	c (Å)	Z–Ni distance (Å)	energy of formation (kcal/mol)
NiCl2	3.455	17.177	2.39	-75
NiBr2	3.638	18.304	2.54	-49
NiI2	3.909	19.731	2.73	-23

---

## QCu in R-3m (No. 166): Q = Ni, Pd and Pt (±0.05 eV/atom)

| compound | a (Å) | c (Å) | energy of formation (eV/atom) |
| --- | --- | --- | --- |
| NiCu | 2.491 | 12.333 | 0.020 |
| PdCu | 2.689 | 12.658 | -0.112 |
| PtCu | 2.696 | 12.798 | -0.173 |

---

## Np2G2In in P4/mbm (No. 127): G = Ni, Pd and Pt (±0.07 eV per atom)

- Np2Ni2In: a 7.358 Å, c 3.606 Å, volume per formula unit 97.6 Å³, energy of formation -1.37 eV per formula unit
- Np2Pd2In: a 7.590 Å, c 3.837 Å, volume per formula unit 110.5 Å³, energy of formation -2.63 eV per formula unit
- Np2Pt2In: a 7.635 Å, c 3.766 Å, volume per formula unit 109.8 Å³, energy of formation -3.67 eV per formula unit

---

## GMo2O8 in Pbca (No. 61): G = Th, U, Np and Pu (±0.04 eV/atom)

| compound | a (Å) | b (Å) | c (Å) | volume per formula unit (Å³) | G–O distance (Å) | energy of formation (eV/atom) |
| --- | --- | --- | --- | --- | --- | --- |
| ThMo2O8 | 9.609 | 14.437 | 10.316 | 178.9 | 2.36 | -2.600 |
| UMo2O8 | 9.476 | 14.238 | 10.187 | 171.8 | 2.30 | -2.446 |
| NpMo2O8 | 9.426 | 14.166 | 10.150 | 169.4 | 2.29 | -2.411 |
| PuMo2O8 | 9.378 | 14.097 | 10.120 | 167.2 | 2.28 | -2.381 |

---

## PaL3 in Pm-3m (No. 221): L = Co, Rh and Ir (±1.5 kcal/mol per atom)

- PaCo3: a 3.809 Å, formation energy -26 kcal/mol
- PaRh3: a 4.008 Å, formation energy -84 kcal/mol
- PaIr3: a 4.044 Å, formation energy -77 kcal/mol